## Relaxed crystal structures (computed, ±1.2 kcal/mol per atom)

### CaCu5
Space group P6/mmm (No. 191), 6 atoms in the conventional cell
Cell: a = 5.081 Å, c = 4.044 Å
Ca ×1 at 0.0000 0.0000 0.0000; neighbours 18 Cu at 2.93–3.25 Å, 2 Ca at 4.04 Å
Cu ×2 at 0.3333 0.6667 0.0000; neighbours 9 Cu at 2.50–2.93 Å, 3 Ca at 2.93 Å
Cu ×3 at 0.5000 0.0000 0.5000; neighbours 8 Cu at 2.50–2.54 Å, 4 Ca at 3.25 Å
Volume 90.4 Å³ per formula unit, formation energy -13 kcal/mol

### KCaCuEr2S5
Space group Cmcm (No. 63), 40 atoms in the conventional cell
Cell: a = 3.934 Å, b = 13.391 Å, c = 17.053 Å
K ×4 at 0.5000 0.4784 0.7500; neighbours 8 S at 3.08–3.83 Å
Ca ×4 at 0.5000 0.0000 0.5000; neighbours 6 S at 2.74–2.87 Å
Er ×8 at 0.5000 0.2701 0.1040; neighbours 6 S at 2.66–2.82 Å
Cu ×4 at 0.5000 0.2038 0.7500; neighbours 4 S at 2.33–2.36 Å
S ×8 at 0.5000 0.3562 0.5467; neighbours 3 Er at 2.77–2.82 Å, 2 Ca at 2.87 Å, 1 K at 3.83 Å
S ×8 at 0.5000 0.1031 0.6387; neighbours 1 Cu at 2.33 Å, 2 Er at 2.66 Å, 1 Ca at 2.74 Å, 2 K at 3.20 Å
S ×4 at 0.0000 0.3012 0.7500; neighbours 2 Cu at 2.36 Å, 2 Er at 2.67 Å, 2 K at 3.08 Å
Volume 224.6 Å³ per formula unit, formation energy -474 kcal/mol

### CaCuF5
Space group P2_1/c (No. 14), 28 atoms in the conventional cell
Cell: a = 5.365 Å, b = 9.969 Å, c = 7.378 Å, β = 109.67 °
Ca ×4 at 0.0322 0.0209 0.2559; neighbours 7 F at 2.21–2.46 Å
Cu ×4 at 0.6108 0.7541 0.4012; neighbours 6 F at 1.82–1.91 Å
F ×4 at 0.8984 0.8751 0.4459; neighbours 1 Cu at 1.90 Å, 2 Ca at 2.30–2.35 Å
F ×4 at 0.8525 0.6132 0.4952; neighbours 1 Cu at 1.88 Å, 2 Ca at 2.27–2.33 Å
F ×4 at 0.6064 0.3973 0.1914; neighbours 1 Cu at 1.82 Å, 1 Ca at 2.22 Å
F ×4 at 0.6691 0.1418 0.1361; neighbours 1 Cu at 1.82 Å, 1 Ca at 2.21 Å
F ×4 at 0.6381 0.7027 0.1588; neighbours 2 Cu at 1.91 Å, 1 Ca at 2.46 Å
Volume 92.9 Å³ per formula unit, formation energy -422 kcal/mol

### CaCuF5
Space group C2/c (No. 15), 28 atoms in the conventional cell
Cell: a = 8.864 Å, b = 6.358 Å, c = 7.424 Å, β = 114.86 °
Ca ×4 at 0.0000 0.4534 0.2500; neighbours 7 F at 2.20–2.44 Å
Cu ×4 at 0.0000 0.0000 0.5000; neighbours 6 F at 1.83–1.91 Å
F ×4 at 0.0000 0.9302 0.7500; neighbours 2 Cu at 1.91 Å, 1 Ca at 2.44 Å
F ×8 at 0.2730 0.5245 0.8820; neighbours 1 Cu at 1.83 Å, 1 Ca at 2.20 Å
F ×8 at 0.9877 0.2908 0.5279; neighbours 1 Cu at 1.87 Å, 2 Ca at 2.29–2.35 Å
Volume 94.9 Å³ per formula unit, formation energy -422 kcal/mol